Crystal structures (calculated, machine-learned potential, ±0.03 eV per atom)

Cs2CuTaCl6
Space group Fm-3m (No. 225), 40 atoms in the conventional cell
Cell: a = 10.104 Å
Cs ×8 at 0.7500 0.7500 0.2500; neighbours 12 Cl at 3.57 Å
Ta ×4 at 0.5000 0.0000 0.0000; neighbours 6 Cl at 2.48 Å
Cu ×4 at 0.0000 0.5000 0.5000; neighbours 6 Cl at 2.57 Å
Cl ×24 at 0.5000 0.0000 0.7541; neighbours 1 Ta at 2.48 Å, 1 Cu at 2.57 Å, 4 Cs at 3.57 Å
Volume 257.9 Å³ per formula unit, formation energy -16.04 eV per formula unit

Cs2CuTmCl6
Space group Fm-3m (No. 225), 40 atoms in the conventional cell
Cell: a = 10.303 Å
Cs ×8 at 0.2500 0.7500 0.7500; neighbours 12 Cl at 3.64 Å
Tm ×4 at 0.0000 0.0000 0.5000; neighbours 6 Cl at 2.59 Å
Cu ×4 at 0.0000 0.0000 0.0000; neighbours 6 Cl at 2.56 Å
Cl ×24 at 0.2513 0.0000 0.5000; neighbours 1 Cu at 2.56 Å, 1 Tm at 2.59 Å, 4 Cs at 3.64 Å
Volume 273.4 Å³ per formula unit, formation energy -21.86 eV per formula unit

---

Crystal structures (±3 kJ/mol per atom)

Cs2CuYCl6
Space group Fm-3m (No. 225), 40 atoms in the conventional cell
Cell: a = 10.348 Å
Cs ×8; neighbours 12 Cl at 3.66 Å
Y ×4; neighbours 6 Cl at 2.61 Å
Cu ×4; neighbours 6 Cl at 2.56 Å
Cl ×24; neighbours 1 Cu at 2.56 Å, 1 Y at 2.61 Å, 4 Cs at 3.66 Å
Volume 277.1 Å³ per formula unit, formation energy −2119 kJ/mol
Same arrangement of atoms: Rb2YInCl6, Cs2AuSbCl6, Rb2AgAlBr6, Cs2LaAuCl6

Cs3DyCl6
Space group Fm-3m (No. 225), 40 atoms in the conventional cell
Cell: a = 11.601 Å
Cs ×8; neighbours 12 Cl at 4.11 Å
Cs ×4; neighbours 6 Cl at 3.19 Å
Dy ×4; neighbours 6 Cl at 2.61 Å
Cl ×24; neighbours 1 Dy at 2.61 Å, 5 Cs at 3.19–4.11 Å
Volume 390.3 Å³ per formula unit, formation energy −2355 kJ/mol
Same arrangement of atoms: Rb3YBr6, K3SbF6, Cs3SbBr6, Rb3TlF6

Cs2KDyCl6
Space group Fm-3m (No. 225), 40 atoms in the conventional cell
Cell: a = 11.068 Å
Cs ×8; neighbours 12 Cl at 3.92 Å
K ×4; neighbours 6 Cl at 2.92 Å
Dy ×4; neighbours 6 Cl at 2.61 Å
Cl ×24; neighbours 1 Dy at 2.61 Å, 1 K at 2.92 Å, 4 Cs at 3.92 Å
Volume 338.9 Å³ per formula unit, formation energy −2405 kJ/mol
Same arrangement of atoms: Cs2CuInBr6, Rb2NaYCl6, Ba2TbHfO6, Cs2LiMoI6

Cs2LiDyCl6
Space group Fm-3m (No. 225), 40 atoms in the conventional cell
Cell: a = 10.359 Å
Cs ×8; neighbours 12 Cl at 3.66 Å
Li ×4; neighbours 6 Cl at 2.56 Å
Dy ×4; neighbours 6 Cl at 2.62 Å
Cl ×24; neighbours 1 Li at 2.56 Å, 1 Dy at 2.62 Å, 4 Cs at 3.66 Å
Volume 277.9 Å³ per formula unit, formation energy −2404 kJ/mol
Same arrangement of atoms: Rb2AgGdCl6, Cs2AgPrF6, Eu2ZrTiO6, Ba2CrBiO6

Cs2RbDyCl6
Space group Fm-3m (No. 225), 40 atoms in the conventional cell
Cell: a = 11.297 Å
Cs ×8; neighbours 12 Cl at 4.00 Å
Rb ×4; neighbours 6 Cl at 3.04 Å
Dy ×4; neighbours 6 Cl at 2.61 Å
Cl ×24; neighbours 1 Dy at 2.61 Å, 1 Rb at 3.04 Å, 4 Cs at 4.00 Å
Volume 360.4 Å³ per formula unit, formation energy −2382 kJ/mol
Same arrangement of atoms: Sr2MgWO6, Cs2NaIrF6, Sr2HoUO6, Cs2AgCeI6

Cs6Dy21Te34Cl
Space group C2/m (No. 12), 124 atoms in the conventional cell
Cell: a = 18.803 Å, b = 21.503 Å, c = 14.294 Å, β = 128.64 °
Cs ×8; neighbours 1 Cl at 3.59 Å, 8 Te at 3.93–4.30 Å, 4 Dy at 4.81–5.01 Å
Cs ×4; neighbours 1 Cl at 3.55 Å, 8 Te at 3.95–4.31 Å, 4 Dy at 4.93–5.00 Å
Dy ×4; neighbours 6 Te at 3.04–3.08 Å, 8 Dy at 4.25–4.35 Å
Dy ×8; neighbours 6 Te at 2.94–3.12 Å, 7 Dy at 4.23–4.43 Å, 1 Cs at 4.84 Å
Dy ×8; neighbours 6 Te at 3.03–3.08 Å, 6 Dy at 4.18–4.46 Å, 2 Cs at 5.00 Å
Dy ×4; neighbours 6 Te at 3.03–3.06 Å, 6 Dy at 4.21–4.41 Å, 2 Cs at 5.01 Å
Dy ×8; neighbours 6 Te at 2.92–3.15 Å, 7 Dy at 4.25–4.48 Å, 1 Cs at 4.81 Å
Dy ×4; neighbours 6 Te at 3.02–3.09 Å, 9 Dy at 4.32–4.45 Å
Dy ×2; neighbours 6 Te at 3.05–3.07 Å, 6 Dy at 4.28 Å, 2 Cs at 4.98 Å
Dy ×4; neighbours 6 Te at 3.02–3.11 Å, 8 Dy at 4.22–4.48 Å, 1 Cs at 4.93 Å
Te ×4; neighbours 3 Dy at 3.03–3.07 Å, 3 Cs at 4.22–4.27 Å
Te ×4; neighbours 3 Dy at 3.02–3.05 Å, 3 Cs at 4.28–4.31 Å
Te ×8; neighbours 4 Dy at 3.03–3.10 Å, 1 Cs at 3.97 Å
Te ×8; neighbours 3 Dy at 2.92–3.04 Å, 1 Cs at 3.93 Å
Te ×8; neighbours 4 Dy at 3.04–3.06 Å, 1 Cs at 3.98 Å
Te ×8; neighbours 4 Dy at 3.02–3.10 Å, 1 Cs at 3.95 Å
Te ×8; neighbours 3 Dy at 3.03–3.05 Å, 3 Cs at 4.26–4.30 Å
Te ×8; neighbours 4 Dy at 3.04–3.12 Å, 1 Cs at 4.00 Å
Te ×8; neighbours 4 Dy at 3.05–3.08 Å, 1 Cs at 3.95 Å
Te ×4; neighbours 5 Dy at 3.09–3.15 Å
Cl ×2; neighbours 6 Cs at 3.55–3.59 Å
Volume 2257.1 Å³ per formula unit, formation energy −10111 kJ/mol

Cs2ErCl5
Space group Pnma (No. 62), 32 atoms in the conventional cell
Cell: a = 9.349 Å, b = 7.351 Å, c = 15.050 Å
Cs ×4; neighbours 11 Cl at 3.50–4.40 Å
Cs ×4; neighbours 10 Cl at 3.41–3.68 Å
Er ×4; neighbours 6 Cl at 2.54–2.70 Å
Cl ×4; neighbours 1 Er at 2.57 Å, 4 Cs at 3.50–3.71 Å
Cl ×8; neighbours 1 Er at 2.54 Å, 4 Cs at 3.55–3.67 Å
Cl ×4; neighbours 1 Er at 2.60 Å, 5 Cs at 3.41–4.40 Å
Cl ×4; neighbours 2 Er at 2.70 Å, 4 Cs at 3.66–3.82 Å
Volume 258.6 Å³ per formula unit, formation energy −1979 kJ/mol

Cs2LiErCl6
Space group Fm-3m (No. 225), 40 atoms in the conventional cell
Cell: a = 10.333 Å
Cs ×8; neighbours 12 Cl at 3.65 Å
Li ×4; neighbours 6 Cl at 2.57 Å
Er ×4; neighbours 6 Cl at 2.60 Å
Cl ×24; neighbours 1 Li at 2.57 Å, 1 Er at 2.60 Å, 4 Cs at 3.65 Å
Volume 275.8 Å³ per formula unit, formation energy −2410 kJ/mol
Same arrangement of atoms: Ba2PuPaO6, Rb2CuNdBr6, Cs2AgPrCl6, K2YAuI6